Relaxed crystal structures (calculated, ±1.2 kcal/mol per atom)

### BC5
Space group P-1 (No. 2), 12 atoms in the conventional cell
Cell: a = 3.794 Å, b = 4.916 Å, c = 6.287 Å, α = 90.72 °, β = 90.17 °, γ = 110.12 °
B ×2 at 0.3007 0.2781 0.2496
C ×2 at 0.0552 0.4115 0.7503
C ×2 at 0.3250 0.5994 0.2497
C ×2 at 0.3014 0.7187 0.7504
C ×2 at 0.2815 0.2216 0.7504
C ×2 at 0.8873 0.0837 0.2496
Volume 55.0 Å³ per formula unit, formation energy 57 kcal/mol

---

### MoReSi4
Space group P4/mmm (No. 123), 6 atoms in the conventional cell
Cell: a = 3.186 Å, c = 7.771 Å
Re ×1 at 0.0000 0.0000 0.5000
Si ×2 at 0.0000 0.0000 0.1659
Si ×2 at 0.5000 0.5000 0.6672
Mo ×1 at 0.5000 0.5000 0.0000
Volume 78.9 Å³ per formula unit, formation energy -43 kcal/mol

---

### Tl2ZnI4
Space group P2_1 (No. 4), 14 atoms in the conventional cell
Cell: a = 7.711 Å, b = 7.995 Å, c = 9.064 Å, β = 107.28 °
Tl ×2 at 0.2548 0.9695 0.4384
Tl ×2 at 0.2639 0.9802 0.9416
Zn ×2 at 0.7172 0.0286 0.8026
I ×2 at 0.4642 0.2619 0.7340
I ×2 at 0.5278 0.7529 0.7517
I ×2 at 0.0885 0.5562 0.3882
I ×2 at 0.0923 0.5633 0.9089
Volume 266.8 Å³ per formula unit, formation energy -113 kcal/mol

---

### Na3GaSn3Si3S3O24
Space group P1 (No. 1), 111 atoms in the conventional cell
Cell: a = 8.578 Å, b = 8.667 Å, c = 22.224 Å, α = 90.53 °, β = 90.27 °, γ = 119.26 °
Na: neighbours 6 to 8 O at 2.19–3.05 Å
Ga: neighbours 5 to 6 O at 1.80–2.32 Å
Si: neighbours 4 O at 1.59–1.64 Å
Sn: neighbours 6 O at 1.90–2.25 Å
S: neighbours 4 O at 1.43–1.50 Å
O: neighbours 0 to 1 S at 1.43–1.50 Å, 0 to 1 Ga at 1.80–2.32 Å, 0 to 1 Si at 1.59–1.64 Å, 0 to 2 Na at 2.19–3.05 Å, 0 to 1 Sn at 1.90–2.25 Å
Volume 480.4 Å³ per formula unit, formation energy -1828 kcal/mol

---

### Li4Mn3H2P4O16
Space group P2_1/c (No. 14), 58 atoms in the conventional cell
Cell: a = 9.308 Å, b = 9.386 Å, c = 8.371 Å, β = 115.82 °
Li ×4 at 0.9568 0.6426 0.4171
Li ×4 at 0.6997 0.0207 0.2919
Mn ×4 at 0.6162 0.3698 0.3992
Mn ×2 at 0.5000 0.0000 0.5000
P ×4 at 0.8300 0.3196 0.1920
P ×4 at 0.6292 0.6822 0.4316
H ×4 at 0.9108 0.8018 0.1715
O ×4 at 0.9978 0.8072 0.3004
O ×4 at 0.8044 0.7902 0.9830
O ×4 at 0.7619 0.1682 0.1688
O ×4 at 0.7291 0.4088 0.0297
O ×4 at 0.8471 0.3875 0.3655
O ×4 at 0.6087 0.8812 0.0890
O ×4 at 0.4688 0.3205 0.1294
O ×4 at 0.5600 0.5750 0.2759
Volume 329.1 Å³ per formula unit, formation energy -1599 kcal/mol

---

### LiMn2O2F3
Space group C2 (No. 5), 32 atoms in the conventional cell
Cell: a = 10.771 Å, b = 4.901 Å, c = 6.789 Å, β = 109.38 °
Li ×4 at 0.0224 0.4260 0.7449
Mn ×4 at 0.3127 0.4822 0.8795
Mn ×4 at 0.3061 0.5231 0.3752
O ×4 at 0.3031 0.6864 0.1179
O ×4 at 0.2944 0.3340 0.6135
F ×2 at 0.0000 0.2022 0.5000
F ×4 at 0.3772 0.2045 0.2961
F ×4 at 0.3793 0.8124 0.8021
F ×2 at 0.0000 0.8336 0.0000
Volume 84.5 Å³ per formula unit, formation energy -473 kcal/mol

---

### Zr2SbP
Space group P6_3/mmc (No. 194), 8 atoms in the conventional cell
Cell: a = 3.809 Å, c = 13.206 Å
Zr ×4 at 0.6667 0.3333 0.6033
Sb ×2 at 0.6667 0.3333 0.2500
P ×2 at 0.0000 0.0000 0.5000
Volume 83.0 Å³ per formula unit, formation energy -119 kcal/mol

---

### CsPrCdTe3
Space group Cmcm (No. 63), 24 atoms in the conventional cell
Cell: a = 4.557 Å, b = 16.587 Å, c = 11.923 Å
Cs ×4 at 0.0000 0.2523 0.7500
Pr ×4 at 0.5000 0.5000 0.5000
Cd ×4 at 0.0000 0.4610 0.2500
Te ×8 at 0.5000 0.1279 0.5513
Te ×4 at 0.0000 0.0660 0.2500
Volume 225.3 Å³ per formula unit, formation energy -180 kcal/mol